# Crystal structures (computed, ±0.05 eV per atom)

### Ca3SiBr2
Space group Cm (No. 8), 12 atoms in the conventional cell
Cell: a = 8.125 Å, b = 4.691 Å, c = 10.621 Å, β = 104.98 °
Ca ×2 at 0.0450 0.0000 0.5702; neighbours 6 Br at 2.94–3.04 Å
Ca ×2 at 0.5693 0.0000 0.1364; neighbours 3 Si at 2.96 Å, 1 Br at 3.08 Å
Ca ×2 at 0.3272 0.5000 0.9129; neighbours 3 Si at 2.92 Å, 3 Br at 3.59 Å
Si ×2 at 0.6964 0.5000 0.0191; neighbours 6 Ca at 2.92–2.96 Å
Br ×2 at 0.1665 0.5000 0.4361; neighbours 4 Ca at 3.04–3.08 Å
Br ×2 at 0.9163 0.5000 0.6824; neighbours 6 Ca at 2.94–3.60 Å
Volume 195.5 Å³ per formula unit, formation energy -7.09 eV per formula unit

---

### PbUSiO7
Space group P2_1/c (No. 14), 40 atoms in the conventional cell
Cell: a = 6.562 Å, b = 6.881 Å, c = 13.139 Å, β = 102.76 °
U ×4 at 0.9739 0.7216 0.1778; neighbours 7 O at 1.82–2.53 Å
Si ×4 at 0.9108 0.2097 0.0744; neighbours 4 O at 1.61–1.65 Å
Pb ×4 at 0.5638 0.5353 0.3742; neighbours 7 O at 2.26–3.07 Å
O ×4 at 0.6958 0.7746 0.1702; neighbours 1 U at 1.84 Å, 1 Pb at 2.45 Å
O ×4 at 0.7453 0.1869 0.3060; neighbours 1 U at 1.82 Å, 2 Pb at 2.91–2.95 Å
O ×4 at 0.6764 0.1301 0.0246; neighbours 1 Si at 1.63 Å, 2 Pb at 2.26–2.37 Å
O ×4 at 0.9463 0.7610 0.0094; neighbours 1 Si at 1.61 Å, 1 U at 2.20 Å, 1 Pb at 3.07 Å
O ×4 at 0.0251 0.0525 0.1640; neighbours 1 Si at 1.65 Å, 2 U at 2.31–2.38 Å, 1 Pb at 2.85 Å
O ×4 at 0.9140 0.3975 0.1502; neighbours 1 Si at 1.63 Å, 2 U at 2.28–2.53 Å
O ×4 at 0.4454 0.4783 0.0295; neighbours 1 O at 1.20 Å
Volume 144.7 Å³ per formula unit, formation energy -25.18 eV per formula unit

---

### HgC4AsNSe3
Space group P2_1/c (No. 14), 40 atoms in the conventional cell
Cell: a = 7.084 Å, b = 13.556 Å, c = 9.949 Å, β = 122.67 °
Hg ×4 at 0.0706 0.4428 0.8471; neighbours 4 Se at 2.57–3.03 Å
As ×4 at 0.7314 0.5292 0.4512; neighbours 1 C at 1.92 Å, 2 Se at 2.43–2.49 Å
C ×4 at 0.6920 0.6524 0.3441; neighbours 2 C at 1.43–1.65 Å, 1 N at 1.53 Å, 1 As at 1.92 Å
C ×4 at 0.6611 0.7338 0.4540; neighbours 1 N at 1.39 Å, 2 C at 1.59–1.65 Å
C ×4 at 0.7080 0.7993 0.3424; neighbours 2 C at 1.43–1.59 Å, 1 N at 1.55 Å, 1 Se at 1.90 Å
C ×4 at 0.8392 0.7209 0.3366; neighbours 2 C at 1.43 Å, 1 Se at 1.85 Å
Se ×4 at 0.8945 0.2917 0.6552; neighbours 1 C at 1.85 Å, 1 Hg at 2.61 Å
Se ×4 at 0.8805 0.4251 0.3306; neighbours 2 As at 2.43–2.49 Å, 1 Hg at 2.67 Å
Se ×4 at 0.2935 0.4394 0.1539; neighbours 1 C at 1.90 Å, 2 Hg at 2.57–3.03 Å
N ×4 at 0.5062 0.7292 0.2901; neighbours 3 C at 1.39–1.55 Å
Volume 201.0 Å³ per formula unit, formation energy 8.08 eV per formula unit

---

### MgB2H8
Space group Fd-3m (No. 227), 176 atoms in the conventional cell, origin choice 2
Cell: a = 12.219 Å
Mg ×8 at 0.1250 0.6250 0.6250; neighbours 12 H at 2.26 Å, 4 B at 2.31 Å
Mg ×8 at 0.8750 0.3750 0.8750; neighbours 4 H at 1.76 Å
B ×32 at 0.7341 0.5159 0.0159; neighbours 4 H at 1.21 Å, 1 Mg at 2.31 Å
H ×32 at 0.7919 0.4581 0.9581; neighbours 1 B at 1.22 Å, 1 Mg at 1.76 Å
H ×96 at 0.1398 0.7553 0.7553; neighbours 1 B at 1.21 Å, 1 Mg at 2.26 Å
Volume 114.0 Å³ per formula unit, formation energy -1.28 eV per formula unit

* * *

# Crystal structures (±1.2 kcal/mol per atom)

### Mn27Sb26
Space group P1 (No. 1), 53 atoms in the conventional cell
Cell: a = 10.042 Å, b = 10.929 Å, c = 12.146 Å, α = 108.75 °, β = 113.25 °, γ = 98.94 °
Mn ×1 at 0.0057 0.0017 0.0014; neighbours 6 Sb at 2.76–2.88 Å, 3 Mn at 2.81–2.85 Å
Mn ×1 at 0.4618 0.0767 0.2305; neighbours 6 Sb at 2.77–2.79 Å, 2 Mn at 2.86 Å
Mn ×1 at 0.5016 0.9989 0.9993; neighbours 6 Sb at 2.78–2.79 Å, 2 Mn at 2.85–2.87 Å
Mn ×1 at 0.9228 0.1542 0.4606; neighbours 6 Sb at 2.77–2.79 Å, 2 Mn at 2.84–2.87 Å
Mn ×1 at 0.9598 0.0751 0.2283; neighbours 6 Sb at 2.78 Å, 2 Mn at 2.85 Å
Mn ×1 at 0.4232 0.1532 0.4613; neighbours 6 Sb at 2.77 Å, 2 Mn at 2.86 Å
Mn ×1 at 0.3839 0.2305 0.6918; neighbours 6 Sb at 2.76–2.78 Å, 2 Mn at 2.85 Å
Mn ×1 at 0.8467 0.3153 0.9253; neighbours 6 Sb at 2.70–2.78 Å, 2 Mn at 2.84–2.90 Å
Mn ×1 at 0.8862 0.2360 0.6911; neighbours 6 Sb at 2.70–2.78 Å, 2 Mn at 2.84–2.90 Å
Mn ×1 at 0.3067 0.3835 0.1532; neighbours 6 Sb at 2.77–2.79 Å, 2 Mn at 2.84–2.86 Å
Mn ×1 at 0.3464 0.3078 0.9227; neighbours 6 Sb at 2.77 Å, 2 Mn at 2.85 Å
Mn ×1 at 0.8069 0.3856 0.1542; neighbours 6 Sb at 2.77–2.79 Å, 2 Mn at 2.84–2.86 Å
Mn ×1 at 0.7667 0.4625 0.3847; neighbours 6 Sb at 2.78–2.80 Å, 2 Mn at 2.85 Å
Mn ×1 at 0.2248 0.5342 0.6136; neighbours 6 Sb at 2.69–2.78 Å, 2 Mn at 2.82–2.89 Å
Mn ×1 at 0.2613 0.4561 0.3789; neighbours 6 Sb at 2.71–2.78 Å, 2 Mn at 2.84–2.89 Å
Mn ×1 at 0.6932 0.6116 0.8456; neighbours 6 Sb at 2.75–2.88 Å, 3 Mn at 2.81–2.86 Å
Mn ×1 at 0.7286 0.5350 0.6153; neighbours 6 Sb at 2.75–2.87 Å, 3 Mn at 2.81–2.85 Å
Mn ×1 at 0.1600 0.6915 0.0825; neighbours 6 Sb at 2.71–2.79 Å, 2 Mn at 2.84–2.91 Å
Mn ×1 at 0.1983 0.6129 0.8472; neighbours 6 Sb at 2.70–2.80 Å, 2 Mn at 2.82–2.91 Å
Mn ×1 at 0.6166 0.7694 0.3095; neighbours 6 Sb at 2.78–2.79 Å, 2 Mn at 2.86–2.88 Å
Mn ×1 at 0.6545 0.6932 0.0765; neighbours 6 Sb at 2.77–2.80 Å, 2 Mn at 2.86–2.88 Å
Mn ×1 at 0.0755 0.8459 0.5395; neighbours 6 Sb at 2.78–2.80 Å, 2 Mn at 2.84 Å
Mn ×1 at 0.1169 0.7697 0.3099; neighbours 6 Sb at 2.76–2.79 Å, 2 Mn at 2.84–2.86 Å
Mn ×1 at 0.5352 0.9243 0.7669; neighbours 6 Sb at 2.75–2.87 Å, 3 Mn at 2.81–2.85 Å
Mn ×1 at 0.5737 0.8493 0.5382; neighbours 6 Sb at 2.76–2.88 Å, 3 Mn at 2.81–2.86 Å
Mn ×1 at 0.7630 0.8079 0.7564; neighbours 5 Sb at 2.56–2.79 Å, 6 Mn at 2.81 Å
Mn ×1 at 0.0433 0.9260 0.7723; neighbours 6 Sb at 2.75–2.88 Å, 3 Mn at 2.81–2.84 Å
Sb ×1 at 0.6490 0.0396 0.4493; neighbours 6 Mn at 2.77–2.78 Å
Sb ×1 at 0.8180 0.0555 0.7842; neighbours 7 Mn at 2.56–2.88 Å
Sb ×1 at 0.1076 0.1164 0.6792; neighbours 6 Mn at 2.77 Å
Sb ×1 at 0.2788 0.1162 0.0133; neighbours 6 Mn at 2.75–2.78 Å
Sb ×1 at 0.5719 0.1934 0.9105; neighbours 6 Mn at 2.77–2.79 Å
Sb ×1 at 0.7373 0.1934 0.2437; neighbours 6 Mn at 2.77–2.79 Å
Sb ×1 at 0.0284 0.2678 0.1374; neighbours 6 Mn at 2.74–2.79 Å
Sb ×1 at 0.1971 0.2670 0.4723; neighbours 6 Mn at 2.76–2.78 Å
Sb ×1 at 0.4912 0.3461 0.3714; neighbours 6 Mn at 2.77–2.79 Å
Sb ×1 at 0.6592 0.3450 0.7044; neighbours 6 Mn at 2.75–2.77 Å
Sb ×1 at 0.9545 0.4246 0.6025; neighbours 6 Mn at 2.72–2.80 Å
Sb ×1 at 0.1228 0.4234 0.9363; neighbours 6 Mn at 2.76 Å
Sb ×1 at 0.4179 0.4993 0.8317; neighbours 6 Mn at 2.73–2.79 Å
Sb ×1 at 0.5822 0.5005 0.1659; neighbours 6 Mn at 2.77 Å
Sb ×1 at 0.8807 0.5804 0.0672; neighbours 6 Mn at 2.74–2.79 Å
Sb ×1 at 0.0431 0.5764 0.3976; neighbours 6 Mn at 2.77 Å
Sb ×1 at 0.3409 0.6523 0.2977; neighbours 6 Mn at 2.74–2.79 Å
Sb ×1 at 0.4882 0.6425 0.6187; neighbours 7 Mn at 2.56–2.88 Å
Sb ×1 at 0.8002 0.7327 0.5311; neighbours 7 Mn at 2.78–2.80 Å
Sb ×1 at 0.9826 0.7247 0.8664; neighbours 7 Mn at 2.56–2.87 Å
Sb ×1 at 0.2627 0.8048 0.7560; neighbours 6 Mn at 2.77–2.79 Å
Sb ×1 at 0.4314 0.8077 0.0912; neighbours 6 Mn at 2.77–2.79 Å
Sb ×1 at 0.7254 0.8826 0.9816; neighbours 7 Mn at 2.78–2.80 Å
Sb ×1 at 0.8918 0.8850 0.3211; neighbours 6 Mn at 2.78 Å
Sb ×1 at 0.1862 0.9601 0.2179; neighbours 6 Mn at 2.77–2.79 Å
Sb ×1 at 0.3505 0.9625 0.5515; neighbours 6 Mn at 2.75–2.78 Å
Volume 1097.0 Å³ per formula unit, formation energy -197 kcal/mol

---

### CuAl2O4
Space group I4_1/amd (No. 141), 28 atoms in the conventional cell, origin choice 2
Cell: a = 5.836 Å, c = 7.591 Å
Al ×8 at 0.0000 0.5000 0.5000; neighbours 6 O at 1.89–1.91 Å
Cu ×4 at 0.5000 0.7500 0.3750; neighbours 4 O at 1.94 Å
O ×16 at 0.2122 0.2500 0.4975; neighbours 3 Al at 1.89–1.91 Å, 1 Cu at 1.94 Å
Volume 64.6 Å³ per formula unit, formation energy -435 kcal/mol
Same arrangement of atoms: Co2CuO4, CuFe2O4

---

### Zn2CP3N3O12
Space group P1 (No. 1), 42 atoms in the conventional cell
Cell: a = 5.383 Å, b = 7.433 Å, c = 15.243 Å, α = 92.32 °, β = 96.40 °, γ = 99.55 °
Zn ×1 at 0.8164 0.5928 0.5711; neighbours 4 O at 1.90–1.98 Å
Zn ×1 at 0.1882 0.1780 0.4263; neighbours 4 O at 1.92–1.95 Å
Zn ×1 at 0.8770 0.9429 0.9479; neighbours 4 O at 1.88–2.00 Å
Zn ×1 at 0.0493 0.5049 0.1244; neighbours 3 O at 1.91–1.97 Å, 1 N at 1.97 Å
P ×1 at 0.2783 0.6153 0.4709; neighbours 4 O at 1.49–1.73 Å
P ×1 at 0.7267 0.1471 0.5363; neighbours 4 O at 1.51–1.58 Å
P ×1 at 0.6847 0.3407 0.9673; neighbours 4 O at 1.48–1.60 Å
P ×1 at 0.3679 0.8246 0.0309; neighbours 4 O at 1.50–1.59 Å
P ×1 at 0.6288 0.7488 0.7545; neighbours 4 O at 1.48–1.59 Å
P ×1 at 0.3569 0.2600 0.2434; neighbours 4 O at 1.48–1.60 Å
C ×1 at 0.9766 0.2528 0.7395; neighbours 2 N at 1.16–1.32 Å
C ×1 at 0.1528 0.6976 0.3127; neighbours 1 N at 1.15 Å, 1 O at 1.26 Å
N ×1 at 0.3740 0.2909 0.6760; neighbours 1 N at 1.10 Å
N ×1 at 0.6576 0.8588 0.2887; neighbours 1 N at 1.10 Å
N ×1 at 0.7907 0.2270 0.7721; neighbours 1 C at 1.16 Å
N ×1 at 0.0950 0.6413 0.2403; neighbours 1 C at 1.15 Å, 1 Zn at 1.97 Å
N ×1 at 0.1925 0.2743 0.7043; neighbours 1 N at 1.10 Å, 1 C at 1.32 Å
N ×1 at 0.7619 0.9143 0.2350; neighbours 1 N at 1.10 Å
O ×1 at 0.1541 0.6821 0.5459; neighbours 1 P at 1.50 Å, 1 Zn at 1.91 Å
O ×1 at 0.8535 0.0812 0.4595; neighbours 1 P at 1.52 Å, 1 Zn at 1.95 Å
O ×1 at 0.7135 0.6219 0.6911; neighbours 1 P at 1.48 Å, 1 Zn at 1.98 Å
O ×1 at 0.2516 0.1269 0.3056; neighbours 1 P at 1.49 Å, 1 Zn at 1.94 Å
O ×1 at 0.8513 0.3330 0.5799; neighbours 1 P at 1.52 Å, 1 Zn at 1.98 Å
O ×1 at 0.2095 0.7634 0.3909; neighbours 1 C at 1.26 Å, 1 P at 1.73 Å
O ×1 at 0.5612 0.6493 0.4850; neighbours 1 P at 1.49 Å, 1 Zn at 1.90 Å
O ×1 at 0.4430 0.1327 0.5178; neighbours 1 P at 1.51 Å, 1 Zn at 1.92 Å
O ×1 at 0.8371 0.1997 0.9475; neighbours 1 P at 1.48 Å, 1 Zn at 1.96 Å
O ×1 at 0.2118 0.6376 0.0356; neighbours 1 P at 1.51 Å, 1 Zn at 1.91 Å
O ×1 at 0.2377 0.9482 0.9694; neighbours 1 P at 1.53 Å, 1 Zn at 1.93 Å
O ×1 at 0.7113 0.4190 0.0592; neighbours 1 P at 1.48 Å, 1 Zn at 1.97 Å
O ×1 at 0.6336 0.8131 0.0123; neighbours 1 P at 1.50 Å, 1 Zn at 1.88 Å
O ×1 at 0.4145 0.3258 0.9099; neighbours 1 P at 1.60 Å
O ×1 at 0.8236 0.8584 0.8199; neighbours 1 P at 1.48 Å, 1 Zn at 2.00 Å
O ×1 at 0.1900 0.2910 0.1638; neighbours 1 P at 1.48 Å, 1 Zn at 1.96 Å
O ×1 at 0.1571 0.4355 0.4248; neighbours 1 P at 1.50 Å, 1 Zn at 1.95 Å
O ×1 at 0.8010 0.0014 0.6025; neighbours 1 P at 1.58 Å
O ×1 at 0.6480 0.4767 0.8903; neighbours 1 P at 1.60 Å
O ×1 at 0.3673 0.9487 0.1180; neighbours 1 P at 1.59 Å
O ×1 at 0.3930 0.8415 0.7197; neighbours 1 P at 1.59 Å
O ×1 at 0.5521 0.4330 0.2888; neighbours 1 P at 1.60 Å
O ×1 at 0.3577 0.6771 0.7850; neighbours 1 P at 1.59 Å
O ×1 at 0.6516 0.2738 0.2358; neighbours 1 P at 1.59 Å
Volume 298.3 Å³ per formula unit, formation energy -604 kcal/mol

---

### Na2HgAsCl6
Space group Fm-3m (No. 225), 40 atoms in the conventional cell
Cell: a = 10.362 Å
Na ×8 at 0.7500 0.7500 0.7500
Hg ×4 at 0.5000 0.0000 0.0000; neighbours 6 Cl at 2.71 Å
As ×4 at 0.0000 0.5000 0.5000; neighbours 6 Cl at 2.48 Å
Cl ×24 at 0.2389 0.0000 0.0000; neighbours 1 As at 2.48 Å, 1 Hg at 2.71 Å
Volume 278.2 Å³ per formula unit, formation energy -234 kcal/mol
Same arrangement of atoms: RbK2BiI6

---

### Li3MnF5
Space group P4_1 (No. 76), 36 atoms in the conventional cell
Cell: a = 5.661 Å, c = 11.074 Å
Li ×4 at 0.5033 0.7064 0.3586; neighbours 4 F at 1.83–1.97 Å
Li ×4 at 0.5782 0.8066 0.8398; neighbours 5 F at 1.97–2.03 Å
Li ×4 at 0.7154 0.9579 0.6177; neighbours 5 F at 1.88–2.27 Å
Mn ×4 at 0.7857 0.9901 0.1379; neighbours 8 F at 2.14–2.44 Å
F ×4 at 0.4781 0.7520 0.1398; neighbours 3 Li at 1.97–1.99 Å, 1 Mn at 2.20 Å
F ×4 at 0.5141 0.2621 0.1664; neighbours 3 Li at 1.83–2.03 Å, 1 Mn at 2.20 Å
F ×4 at 0.6572 0.0662 0.9576; neighbours 2 Li at 1.92–2.02 Å, 2 Mn at 2.17–2.20 Å
F ×4 at 0.7013 0.9865 0.3265; neighbours 3 Li at 1.97–2.27 Å, 2 Mn at 2.14–2.19 Å
F ×4 at 0.8728 0.9340 0.7672; neighbours 3 Li at 1.88–1.99 Å, 2 Mn at 2.18–2.44 Å
Volume 88.7 Å³ per formula unit, formation energy -629 kcal/mol

---

### Ca3Tb
Space group P6_3/mmc (No. 194), 8 atoms in the conventional cell
Cell: a = 7.651 Å, c = 6.244 Å
Ca ×6 at 0.3405 0.1703 0.7500; neighbours 8 Ca at 3.74–3.91 Å, 4 Tb at 3.80–3.83 Å
Tb ×2 at 0.6667 0.3333 0.2500; neighbours 12 Ca at 3.80–3.83 Å
Volume 158.3 Å³ per formula unit, formation energy 14 kcal/mol
Same arrangement of atoms: Er3Tm, NaSr3, Au3Al, Y3Bi